## Crystal structures of Mg6CdNiO8 (computed, ±2 kcal/mol)

A) P4/mmm, 155.9 Å³ per formula unit, energy above the lowest 1.2 kcal/mol; a = 4.280 Å, c = 8.510 Å
   Mg: 6 O at 1.99–2.16 Å
   Cd: 6 O at 2.14–2.26 Å
   Ni: 6 O at 2.12–2.14 Å
   O: 0 to 2 Ni at 2.12–2.14 Å, 2 to 6 Mg at 1.99–2.16 Å, 0 to 2 Cd at 2.14–2.26 Å
B) P4/mmm, 156.1 Å³ per formula unit, energy above the lowest 0.0 kcal/mol; a = 4.278 Å, c = 8.532 Å
   Mg: 6 O at 2.08–2.19 Å
   Cd: 6 O at 2.14–2.27 Å
   Ni: 6 O at 2.00–2.14 Å
   O: 0 to 2 Ni at 2.00–2.14 Å, 4 to 6 Mg at 2.08–2.19 Å, 0 to 2 Cd at 2.14–2.27 Å

---

## Crystal structures of Mg6CdSn (±7 meV/atom)

1) Amm2, 178.0 Å³ per formula unit, relative energy 0 meV/atom
   Mg: 8 Mg at 3.08–3.26 Å, 2 Cd at 3.09 Å, 2 Sn at 3.14–3.17 Å
   Mg: 2 Sn at 3.11 Å, 10 Mg at 3.11–3.20 Å
   Mg: 2 Cd at 3.03–3.29 Å, 8 Mg at 3.10–3.26 Å, 2 Sn at 3.12 Å
   Mg: 10 Mg at 3.12–3.20 Å, 2 Cd at 3.12 Å
   Cd: 10 Mg at 3.03–3.29 Å, 2 Sn at 3.38 Å
   Sn: 10 Mg at 3.11–3.17 Å, 2 Cd at 3.38 Å

2) Amm2, 177.4 Å³ per formula unit, relative energy 1 meV/atom
   Mg: 2 Cd at 3.11–3.16 Å, 8 Mg at 3.13–3.29 Å, 2 Sn at 3.13 Å
   Mg: 8 Mg at 3.11–3.35 Å, 2 Cd at 3.12 Å, 2 Sn at 3.15 Å
   Mg: 10 Mg at 3.11–3.28 Å, 2 Sn at 3.12 Å
   Mg: 2 Cd at 3.11 Å, 10 Mg at 3.11–3.28 Å
   Cd: 10 Mg at 3.11–3.16 Å, 2 Sn at 3.28 Å
   Sn: 10 Mg at 3.12–3.15 Å, 2 Cd at 3.28 Å

---

## Crystal structures of Mg6CdTiO8

a) P4/mmm, 160.5 Å³ per formula unit, relative energy 0 meV/atom; a = 4.311 Å, c = 8.633 Å
   Mg: 6 O at 2.02–2.24 Å
   Ti: 6 O at 2.16–2.24 Å
   Cd: 6 O at 2.16–2.29 Å
   O: 2 to 6 Mg at 2.02–2.24 Å, 0 to 2 Ti at 2.16–2.24 Å, 0 to 2 Cd at 2.16–2.29 Å

b) P4/mmm, 161.0 Å³ per formula unit, relative energy 15 meV/atom; a = 4.315 Å, c = 8.647 Å
   Mg: 6 O at 2.14–2.18 Å
   Ti: 6 O at 2.09–2.16 Å
   Cd: 6 O at 2.16–2.24 Å
   O: 0 to 2 Ti at 2.09–2.16 Å, 4 to 6 Mg at 2.14–2.18 Å, 0 to 2 Cd at 2.16–2.24 Å

---

## Crystal structures of Mg6CdVO8

a) P4/mmm, 158.8 Å³ per formula unit, energy above the lowest 8 meV/atom
   Mg: 6 O at 2.12–2.19 Å
   V: 6 O at 2.07–2.15 Å
   Cd: 6 O at 2.15–2.24 Å
   O: 0 to 2 V at 2.07–2.15 Å, 4 to 6 Mg at 2.12–2.19 Å, 0 to 2 Cd at 2.15–2.24 Å

b) P4/mmm, 158.4 Å³ per formula unit, energy above the lowest 0 meV/atom
   Mg: 6 O at 2.00–2.20 Å
   V: 6 O at 2.15–2.17 Å
   Cd: 6 O at 2.15–2.27 Å
   O: 2 to 6 Mg at 2.00–2.20 Å, 0 to 2 V at 2.15–2.17 Å, 0 to 2 Cd at 2.15–2.27 Å